Relaxed crystal structures (computed, ±5 kJ/mol per atom)

KNa2CoF6
Space group Fm-3m (No. 225), 40 atoms in the conventional cell
Cell: a = 8.430 Å
K ×4 at 0.5000 0.5000 0.5000
Na ×8 at 0.2500 0.2500 0.2500
Co ×4 at 0.5000 0.5000 0.0000
F ×24 at 0.5000 0.5000 0.2161
Volume 149.8 Å³ per formula unit, formation energy -2428 kJ/mol

Ba4Sm7BSi12N27
Space group P-6 (No. 174), 51 atoms in the conventional cell
Cell: a = 12.109 Å, c = 5.404 Å
Ba ×3 at 0.2549 0.1539 0.0000
Ba ×1 at 0.6667 0.3333 0.0000
Sm ×3 at 0.1146 0.6922 0.5000
Sm ×3 at 0.0099 0.3737 0.5000
Sm ×1 at 0.3333 0.6667 0.0000
Si ×3 at 0.8277 0.4682 0.5000
Si ×3 at 0.0925 0.9309 0.5000
Si ×3 at 0.0120 0.5412 0.0000
Si ×3 at 0.2123 0.8549 0.0000
B ×1 at 0.3333 0.6667 0.5000
N ×6 at 0.4597 0.3891 0.7438
N ×3 at 0.5815 0.6256 0.0000
N ×3 at 0.5208 0.2137 0.5000
N ×3 at 0.2055 0.5545 0.5000
N ×3 at 0.5357 0.8454 0.0000
N ×6 at 0.7309 0.8429 0.7393
N ×3 at 0.9081 0.0684 0.5000
Volume 686.3 Å³ per formula unit, formation energy -6922 kJ/mol

CoH10Se2O10
Space group C2/c (No. 15), 92 atoms in the conventional cell
Cell: a = 12.303 Å, b = 9.807 Å, c = 10.855 Å, β = 124.13 °
Co ×4 at 0.5000 0.5554 0.7500
H ×8 at 0.2214 0.5525 0.4865
H ×8 at 0.5211 0.0370 0.8895
H ×8 at 0.5472 0.8200 0.8384
H ×8 at 0.7619 0.7944 0.8089
H ×8 at 0.6896 0.9470 0.1024
Se ×8 at 0.6078 0.6362 0.1044
O ×8 at 0.6428 0.4791 0.7383
O ×8 at 0.6291 0.5506 0.9839
O ×8 at 0.0583 0.4202 0.1966
O ×4 at 0.5000 0.1668 0.7500
O ×4 at 0.5000 0.7625 0.7500
O ×8 at 0.6479 0.9293 0.9969
Volume 271.0 Å³ per formula unit, formation energy -1652 kJ/mol

Ho2TiGe2
Space group C2/m (No. 12), 10 atoms in the conventional cell
Cell: a = 5.789 Å, b = 4.276 Å, c = 9.093 Å, β = 93.04 °
Ho ×4 at 0.2375 0.0000 0.6543
Ti ×2 at 0.5000 0.0000 0.0000
Ge ×4 at 0.1426 0.0000 0.1556
Volume 112.4 Å³ per formula unit, formation energy -234 kJ/mol

CdC2N8S2Cl2
Space group P2_1/c (No. 14), 30 atoms in the conventional cell
Cell: a = 8.719 Å, b = 5.875 Å, c = 14.932 Å, β = 123.69 °
Cd ×2 at 0.0000 0.5000 0.0000
C ×4 at 0.5148 0.4607 0.8824
S ×4 at 0.6368 0.2592 0.9584
N ×4 at 0.8697 0.8772 0.1673
N ×4 at 0.9010 0.7326 0.1334
N ×4 at 0.4251 0.6185 0.8232
N ×4 at 0.3372 0.7724 0.7654
Cl ×4 at 0.8390 0.7947 0.8830
Volume 318.2 Å³ per formula unit, formation energy 587 kJ/mol

Mg2Ni3O8
Space group P6_3mc (No. 186), 26 atoms in the conventional cell
Cell: a = 5.668 Å, c = 9.073 Å
Mg ×2 at 0.3333 0.6667 0.5266
Mg ×2 at 0.3333 0.6667 0.9205
Ni ×6 at 0.8348 0.1652 0.7471
O ×6 at 0.1553 0.3106 0.6409
O ×6 at 0.4814 0.9628 0.3638
O ×2 at 0.0000 0.0000 0.8498
O ×2 at 0.6667 0.3333 0.6414
Volume 126.2 Å³ per formula unit, formation energy -1877 kJ/mol
Same arrangement of atoms: Ca2Sn3O8, Zn2Ni3O8, Zn2Cr3O8, Mg2Fe3O8

Y2OsCu
Space group Fm-3m (No. 225), 16 atoms in the conventional cell
Cell: a = 6.830 Å
Y ×8 at 0.2500 0.2500 0.7500
Cu ×4 at 0.5000 0.5000 0.0000
Os ×4 at 0.5000 0.5000 0.5000
Volume 79.6 Å³ per formula unit, formation energy -77 kJ/mol
Same arrangement of atoms: LiTc2Pd, VRu2Si, MnPt2Ga, NbNi2Ga

Mg14FeSiO16
Space group Cm (No. 8), 64 atoms in the conventional cell
Cell: a = 11.900 Å, b = 11.871 Å, c = 4.277 Å, β = 90.02 °
Mg ×4 at 0.2518 0.2491 0.9951
Mg ×4 at 0.3743 0.3740 0.4943
Mg ×4 at 0.6255 0.6259 0.4945
Mg ×4 at 0.6246 0.1240 0.4962
Mg ×4 at 0.3755 0.8756 0.4988
Mg ×4 at 0.5047 0.2502 0.9953
Mg ×2 at 0.2422 0.0000 0.9950
Mg ×2 at 0.7449 0.0000 0.9949
Fe ×2 at 0.9976 0.0000 0.9944
Si ×2 at 0.4794 0.0000 0.0204
O ×4 at 0.1268 0.8746 0.9944
O ×4 at 0.3729 0.1205 0.9926
O ×4 at 0.3755 0.6290 0.9943
O ×4 at 0.6336 0.8649 0.9929
O ×4 at 0.5002 0.2481 0.4940
O ×2 at 0.2505 0.0000 0.4940
O ×2 at 0.7491 0.0000 0.4937
O ×2 at 0.9999 0.0000 0.4944
O ×4 at 0.2528 0.2469 0.4937
O ×2 at 0.4993 0.0000 0.6412
Volume 302.1 Å³ per formula unit, formation energy -8802 kJ/mol

KCoP3O9 polymorphs (±2 kcal/mol)

a) P1, 223.6 Å³ per formula unit, energy above the lowest 27.7 kcal/mol
   K: 7 to 10 O at 2.59–3.50 Å
   Co: 4 to 6 O at 1.93–2.23 Å
   P: 4 O at 1.46–1.68 Å
   O: 1 to 2 P at 1.46–1.68 Å, 0 to 1 Co at 1.93–2.23 Å, 0 to 2 K at 2.59–3.50 Å

b) P-6c2, 184.6 Å³ per formula unit, energy above the lowest 0.0 kcal/mol
   K: 12 O at 2.74–3.50 Å
   Co: 6 O at 2.09 Å
   P: 4 O at 1.48–1.60 Å
   O: 1 to 2 P at 1.48–1.60 Å, 1 to 2 K at 2.74–3.50 Å, 0 to 1 Co at 2.09 Å